# Crystal structure (computed, ±5 kJ/mol per atom)

### MgTb4Co
Space group F-43m (No. 216), 96 atoms in the conventional cell
Cell: a = 13.548 Å
Tb ×24; neighbours 2 Co at 2.76 Å, 2 Mg at 3.51 Å, 10 Tb at 3.59–3.66 Å
Tb ×24; neighbours 2 Mg at 3.28 Å, 2 Co at 3.46 Å, 10 Tb at 3.46–3.59 Å
Tb ×16; neighbours 3 Co at 2.79 Å, 9 Tb at 3.46–3.66 Å, 3 Mg at 3.50 Å
Mg ×16; neighbours 3 Mg at 3.04 Å, 9 Tb at 3.28–3.51 Å
Co ×16; neighbours 9 Tb at 2.76–3.46 Å
Volume 155.4 Å³ per formula unit, formation energy -77 kJ/mol
Same arrangement of atoms: Ho4IrCd, Tb4CoCd, MgGd4Rh, MgTb4Rh